## Crystal structure (calculated, from a machine-learned potential, ±0.05 eV per atom)

### ZnH20N2S2O14
Space group P2_1/c (No. 14), 78 atoms in the conventional cell
Cell: a = 6.089 Å, b = 13.598 Å, c = 8.683 Å, β = 101.31 °
Zn ×2; neighbours 6 O at 2.08–2.13 Å
H ×4; neighbours 1 N at 1.03 Å
H ×4; neighbours 1 N at 1.02 Å
H ×4; neighbours 1 N at 1.03 Å
H ×4; neighbours 1 O at 0.98 Å
H ×4; neighbours 1 O at 0.98 Å
H ×4; neighbours 1 O at 0.98 Å
H ×4; neighbours 1 N at 1.02 Å
H ×4; neighbours 1 O at 0.99 Å
H ×4; neighbours 1 O at 0.97 Å
H ×4; neighbours 1 O at 0.98 Å
S ×4; neighbours 4 O at 1.47–1.49 Å
N ×4; neighbours 4 H at 1.02 Å
O ×4; neighbours 1 S at 1.47 Å
O ×4; neighbours 1 S at 1.47 Å
O ×4; neighbours 1 S at 1.49 Å
O ×4; neighbours 1 S at 1.47 Å
O ×4; neighbours 2 H at 0.98 Å, 1 Zn at 2.13 Å
O ×4; neighbours 2 H at 0.98 Å, 1 Zn at 2.10 Å
O ×4; neighbours 2 H at 0.97 Å, 1 Zn at 2.08 Å
Volume 352.5 Å³ per formula unit, formation energy -44.16 eV per formula unit